## Solid-state reactions, energies at 0 K (calculated, machine-learned potential)

SnO2 + 4 Na2O = Na8SnO6   -1.50 ± 0.2 eV
5 TlF + TiF4 = Tl5TiF9   -1.29 ± 0.11 eV

## Mixtures of solids and their lowest-energy products at 0 K

2 SnO2 + Ho2O3 ⟶ Ho2Sn2O7   -21 ± 4 kcal/mol
2 CrBr3 + 3 Be ⟶ 2 Cr + 3 BeBr2   -69 ± 5 kcal/mol
PdF2 + LaF3: no products of lower energy found
In2Te3 + HgTe ⟶ HgIn2Te4   -6 ± 5 kcal/mol
CaF2 + CF4: no products of lower energy found
P2S5 + TcS2: no products of lower energy found
Lu2Te3 + Cs2Te: no products of lower energy found
WF6 + 2 Y ⟶ W + 2 YF3   -400 ± 4 kcal/mol

2 SnO2 + Eu2O3 → Eu2Sn2O7
Formation energies (kJ/mol): SnO2 -578.45; Eu2O3 -1667.01; Eu2Sn2O7 -2931.33.
ΔE = 1×(-2931.33) − 2×(-578.45) − 1×(-1667.01) ≈ -107 ± 18 kJ/mol

2 HCl + Ba → H2 + BaCl2
Formation energies (kJ/mol): HCl -119.6; Ba 0.0; H2 0.0; BaCl2 -865.1.
ΔE = 1×(0.0) + 1×(-865.1) − 2×(-119.6) − 1×(0.0) ≈ -626 ± 30 kJ/mol

## Relaxed crystal structures (±0.03 eV/atom)

SnO
Space group P1 (No. 1), 80 atoms in the conventional cell
Cell: a = 11.331 Å, b = 11.697 Å, c = 12.610 Å, α = 92.83 °, β = 90.70 °, γ = 92.10 °
Sn: neighbours 2 to 5 O at 1.97–2.93 Å
O: neighbours 2 to 4 Sn at 1.97–2.93 Å
Volume 41.7 Å³ per formula unit, formation energy -1.245 eV/atom

SnO2
Space group I4/m (No. 87), 24 atoms in the conventional cell
Cell: a = 10.568 Å, c = 3.169 Å
Sn ×8 at 0.8338 0.6504 0.0000; neighbours 6 O at 2.03–2.09 Å
O ×8 at 0.0413 0.3404 0.5000; neighbours 3 Sn at 2.03–2.06 Å
O ×8 at 0.7091 0.6565 0.5000; neighbours 3 Sn at 2.06–2.09 Å
Volume 44.2 Å³ per formula unit, formation energy -1.873 eV/atom